# Relaxed crystal structures (calculated, ±0.05 eV per atom)

Nd2Si3
Space group Imm2 (No. 44), 10 atoms in the conventional cell
Cell: a = 3.935 Å, b = 4.138 Å, c = 13.954 Å
Nd ×2 at 0.0000 0.0000 0.3739; neighbours 8 Si at 3.00–3.16 Å, 8 Nd at 3.93–4.14 Å
Nd ×2 at 0.5000 0.0000 0.1245; neighbours 10 Si at 3.06–3.19 Å, 8 Nd at 3.93–4.14 Å
Si ×2 at 0.0000 0.5000 0.0363; neighbours 1 Si at 2.32 Å, 6 Nd at 3.00–3.11 Å
Si ×2 at 0.5000 0.5000 0.2987; neighbours 2 Si at 2.38 Å, 6 Nd at 3.04–3.19 Å
Si ×2 at 0.0000 0.5000 0.2027; neighbours 3 Si at 2.32–2.38 Å, 6 Nd at 3.06–3.16 Å
Volume 113.6 Å³ per formula unit, formation energy -3.39 eV per formula unit

ZrCoGa5
Space group P4/mmm (No. 123), 7 atoms in the conventional cell
Cell: a = 4.093 Å, c = 6.622 Å
Zr ×1 at 0.0000 0.0000 0.0000; neighbours 12 Ga at 2.87–2.89 Å, 2 Co at 3.31 Å, 4 Zr at 4.09 Å
Ga ×4 at 0.0000 0.5000 0.3049; neighbours 2 Co at 2.42 Å, 7 Ga at 2.58–2.89 Å, 2 Zr at 2.87 Å
Ga ×1 at 0.5000 0.5000 0.0000; neighbours 8 Ga at 2.87 Å, 4 Zr at 2.89 Å
Co ×1 at 0.0000 0.0000 0.5000; neighbours 8 Ga at 2.42 Å, 2 Zr at 3.31 Å
Volume 110.9 Å³ per formula unit, formation energy -3.36 eV per formula unit